## Crystal structure (computed, machine-learned potential, ±0.05 eV/atom)

LaCeAl4
Space group F-43m (No. 216), 24 atoms in the conventional cell
Cell: a = 8.056 Å
La ×4 at 0.0000 0.0000 0.0000; neighbours 12 Al at 3.34 Å, 4 Ce at 3.49 Å
Ce ×4 at 0.7500 0.2500 0.2500; neighbours 12 Al at 3.34 Å, 4 La at 3.49 Å
Al ×16 at 0.3754 0.6246 0.6246; neighbours 6 Al at 2.84–2.86 Å, 3 Ce at 3.34 Å, 3 La at 3.34 Å
Volume 130.7 Å³ per formula unit, formation energy -0.548 eV/atom
Same arrangement of atoms: ErMnNi4, CePrAl4, DyCu4In, LuNi4In